# Crystal structures (calculated, ±0.03 eV/atom)

### Ca11Si4SO18
Space group I4/mmm (No. 139), 68 atoms in the conventional cell
Cell: a = 10.394 Å, c = 8.823 Å
Ca ×4 at 0.5000 0.0000 0.0000
Ca ×16 at 0.0000 0.7512 0.8016
Ca ×2 at 0.0000 0.0000 0.5000
Si ×8 at 0.2108 0.7892 0.5000
S ×2 at 0.5000 0.5000 0.5000
O ×16 at 0.1447 0.8553 0.6488
O ×16 at 0.1356 0.6814 0.0000
O ×4 at 0.5000 0.0000 0.7500
Volume 476.6 Å³ per formula unit, formation energy -3.353 eV/atom

### CaSn3SiS5O24
Space group P1 (No. 1), 102 atoms in the conventional cell
Cell: a = 8.499 Å, b = 8.514 Å, c = 22.529 Å, α = 90.27 °, β = 90.48 °, γ = 119.93 °
Ca: neighbours 6 O at 2.16–2.40 Å
Si: neighbours 4 O at 1.56–1.66 Å
Sn: neighbours 6 O at 1.89–2.13 Å
S: neighbours 4 O at 1.42–1.51 Å
O: neighbours 0 to 1 S at 1.42–1.51 Å, 0 to 1 Ca at 2.16–2.40 Å, 0 to 1 Sn at 1.89–2.13 Å, 0 to 1 Si at 1.56–1.66 Å
Volume 470.9 Å³ per formula unit, formation energy -1.870 eV/atom

### Ca2Ta4Si3S6O36
Space group Cc (No. 9), 204 atoms in the conventional cell
Cell: a = 15.255 Å, b = 8.867 Å, c = 21.780 Å, β = 90.08 °
Ca ×4 at 0.9959 0.9947 0.6205
Ca ×4 at 0.1727 0.4904 0.3014
Ta ×4 at 0.0001 0.9950 0.3621
Ta ×4 at 0.1695 0.4903 0.0245
Ta ×4 at 0.8383 0.4956 0.9734
Ta ×4 at 0.8361 0.5013 0.6971
Si ×4 at 0.1726 0.7850 0.4137
Si ×4 at 0.3088 0.3504 0.4150
Si ×4 at 0.9790 0.3867 0.0835
S ×4 at 0.9845 0.2706 0.7480
S ×4 at 0.8740 0.8414 0.7503
S ×4 at 0.6391 0.3840 0.7449
S ×4 at 0.0229 0.3472 0.4187
S ×4 at 0.8178 0.7669 0.0847
S ×4 at 0.7040 0.3431 0.0825
O ×4 at 0.9772 0.1920 0.6911
O ×4 at 0.9303 0.8595 0.6985
O ×4 at 0.6026 0.4568 0.6921
O ×4 at 0.9692 0.8350 0.3007
O ×4 at 0.5988 0.5551 0.3023
O ×4 at 0.9236 0.1460 0.3086
O ×4 at 0.1983 0.6871 0.3584
O ×4 at 0.0497 0.4289 0.3657
O ×4 at 0.2493 0.3364 0.3581
O ×4 at 0.1561 0.3207 0.9771
O ×4 at 0.2592 0.5815 0.9763
O ×4 at 0.0734 0.6150 0.9743
O ×4 at 0.7896 0.6643 0.0365
O ×4 at 0.7623 0.3690 0.0301
O ×4 at 0.9262 0.4865 0.0332
O ×4 at 0.8092 0.3095 0.6453
O ×4 at 0.9291 0.5518 0.6485
O ×4 at 0.7517 0.6105 0.6397
O ×4 at 0.9039 0.1741 0.5749
O ×4 at 0.9720 0.7856 0.5741
O ×4 at 0.6246 0.5735 0.5749
O ×4 at 0.0779 0.8771 0.4049
O ×4 at 0.0322 0.1808 0.4111
O ×4 at 0.3998 0.4525 0.4057
O ×4 at 0.0630 0.6447 0.2562
O ×4 at 0.1328 0.2774 0.2437
O ×4 at 0.2980 0.5642 0.2487
O ×4 at 0.2525 0.3925 0.0858
O ×4 at 0.1891 0.6809 0.0869
O ×4 at 0.0775 0.4562 0.0812
O ×4 at 0.7428 0.5828 0.9311
O ×4 at 0.8529 0.3163 0.9331
O ×4 at 0.9271 0.6289 0.9290
O ×4 at 0.9061 0.3767 0.7530
O ×4 at 0.8428 0.6759 0.7504
O ×4 at 0.7338 0.4321 0.7486
Volume 736.5 Å³ per formula unit, formation energy -2.354 eV/atom

### Ca2Ta2SiS5O24
Space group P1 (No. 1), 102 atoms in the conventional cell
Cell: a = 8.809 Å, b = 8.836 Å, c = 23.217 Å, α = 89.81 °, β = 89.96 °, γ = 60.11 °
Ca: neighbours 6 O at 2.11–2.45 Å
Ta: neighbours 6 O at 1.78–2.17 Å
Si: neighbours 4 O at 1.54–1.77 Å
S: neighbours 4 O at 1.42–1.58 Å
O: neighbours 0 to 1 S at 1.42–1.58 Å, 0 to 1 Ca at 2.11–2.45 Å, 0 to 1 Ta at 1.78–2.17 Å, 0 to 1 Si at 1.54–1.77 Å
Volume 522.3 Å³ per formula unit, formation energy -2.215 eV/atom

* * *

# Polymorphs of Ca3MgSi2O8 (±7 meV/atom)

A) P2_1/c, 162.3 Å³ per formula unit, relative energy 0 meV/atom; a = 9.314 Å, b = 5.274 Å, c = 13.222 Å, β = 92.2 °
   Ca: 8 to 10 O at 2.22–3.15 Å
   Mg: 6 O at 1.99–2.15 Å
   Si: 4 O at 1.60–1.64 Å
   O: 1 Si at 1.60–1.64 Å, 0 to 1 Mg at 1.99–2.15 Å, 3 to 4 Ca at 2.22–3.15 Å

B) P2_1/c, 170.3 Å³ per formula unit, relative energy 82 meV/atom; a = 9.765 Å, b = 5.205 Å, c = 13.532 Å, β = 98.0 °
   Ca: 7 to 9 O at 2.17–3.11 Å
   Mg: 6 O at 1.97–2.50 Å
   Si: 4 O at 1.59–1.66 Å
   O: 1 Si at 1.59–1.66 Å, 0 to 2 Mg at 1.97–2.50 Å, 2 to 4 Ca at 2.17–3.11 Å